Relaxed crystal structures (calculated, machine-learned potential, ±0.7 kcal/mol per atom)

### FeVP2O8F2
Space group P-1 (No. 2), 14 atoms in the conventional cell
Cell: a = 4.986 Å, b = 5.155 Å, c = 7.203 Å, α = 110.21 °, β = 107.18 °, γ = 93.71 °
V ×1 at 0.0000 0.0000 0.0000; neighbours 4 O at 1.80–1.83 Å, 2 F at 1.86 Å
Fe ×1 at 0.5000 0.5000 0.5000; neighbours 4 O at 1.95 Å, 2 F at 2.01 Å
P ×2 at 0.4185 0.1279 0.7537; neighbours 4 O at 1.50–1.57 Å
O ×2 at 0.2586 0.1366 0.9123; neighbours 1 P at 1.57 Å, 1 V at 1.80 Å
O ×2 at 0.3373 0.8369 0.5853; neighbours 1 P at 1.50 Å, 1 Fe at 1.95 Å
O ×2 at 0.3526 0.3611 0.6785; neighbours 1 P at 1.50 Å, 1 Fe at 1.96 Å
O ×2 at 0.2569 0.8127 0.1157; neighbours 1 P at 1.56 Å, 1 V at 1.83 Å
F ×2 at 0.1367 0.3099 0.2546; neighbours 1 V at 1.86 Å, 1 Fe at 2.01 Å
Volume 163.1 Å³ per formula unit, formation energy -752 kcal/mol

### FeVP2O8F2
Space group P1 (No. 1), 14 atoms in the conventional cell
Cell: a = 5.247 Å, b = 5.853 Å, c = 7.262 Å, α = 69.07 °, β = 68.93 °, γ = 89.28 °
V ×1 at 0.9591 0.9869 0.9963; neighbours 4 O at 1.95 Å, 2 F at 1.98 Å
Fe ×1 at 0.9744 0.9553 0.4991; neighbours 3 O at 1.88–2.11 Å, 2 F at 1.90 Å
P ×1 at 0.5005 0.6824 0.9607; neighbours 3 O at 1.51–1.54 Å, 1 P at 2.17 Å
P ×1 at 0.4163 0.2915 0.0329; neighbours 3 O at 1.51–1.54 Å, 1 P at 2.17 Å
O ×1 at 0.3603 0.5814 0.4962; neighbours 1 O at 1.20 Å
O ×1 at 0.6283 0.8064 0.7165; neighbours 1 P at 1.54 Å, 1 Fe at 1.88 Å
O ×1 at 0.2262 0.7655 0.0556; neighbours 1 P at 1.51 Å, 1 V at 1.95 Å
O ×1 at 0.2216 0.2686 0.9264; neighbours 1 P at 1.52 Å, 1 V at 1.96 Å
O ×1 at 0.6988 0.7044 0.0646; neighbours 1 P at 1.52 Å, 1 V at 1.96 Å
O ×1 at 0.6918 0.2087 0.9410; neighbours 1 P at 1.51 Å, 1 V at 1.95 Å
O ×1 at 0.2840 0.1679 0.2773; neighbours 1 P at 1.54 Å, 1 Fe at 1.88 Å
O ×1 at 0.1210 0.6102 0.5404; neighbours 1 O at 1.20 Å, 1 Fe at 2.11 Å
F ×1 at 0.8220 0.9437 0.3010; neighbours 1 Fe at 1.90 Å, 1 V at 1.98 Å
F ×1 at 0.0958 0.0272 0.6920; neighbours 1 Fe at 1.90 Å, 1 V at 1.99 Å
Volume 192.7 Å³ per formula unit, formation energy -635 kcal/mol

### PbFe2V2O8F2
Space group C2/m (No. 12), 30 atoms in the conventional cell
Cell: a = 9.142 Å, b = 6.079 Å, c = 7.711 Å, β = 113.79 °
V ×4 at 0.0688 0.5000 0.7663; neighbours 4 O at 1.63–1.80 Å
Fe ×4 at 0.7500 0.7500 0.5000; neighbours 2 F at 1.96 Å, 4 O at 1.99–2.01 Å
Pb ×2 at 0.0000 0.0000 0.0000; neighbours 6 O at 2.52–2.63 Å
O ×4 at 0.1737 0.5000 0.6120; neighbours 1 V at 1.80 Å, 2 Fe at 2.01 Å
O ×4 at 0.7938 0.5000 0.0178; neighbours 1 V at 1.63 Å, 1 Pb at 2.63 Å
O ×8 at 0.9506 0.7318 0.7337; neighbours 1 V at 1.73 Å, 1 Fe at 1.99 Å, 1 Pb at 2.52 Å
F ×4 at 0.3337 0.5000 0.4083; neighbours 2 Fe at 1.96 Å
Volume 196.1 Å³ per formula unit, formation energy -730 kcal/mol

### Rb2FeOF5
Space group Cmcm (No. 63), 36 atoms in the conventional cell
Cell: a = 8.484 Å, b = 8.288 Å, c = 8.375 Å
Rb ×8 at 0.2294 0.5000 0.0000; neighbours 10 F at 2.88–3.03 Å, 2 O at 3.12 Å
Fe ×4 at 0.0000 0.2275 0.7500; neighbours 1 O at 1.65 Å, 5 F at 1.80–1.89 Å
O ×4 at 0.0000 0.0284 0.7500; neighbours 1 Fe at 1.65 Å, 4 Rb at 3.12 Å
F ×4 at 0.0000 0.4556 0.7500; neighbours 1 Fe at 1.89 Å, 4 Rb at 2.88 Å
F ×8 at 0.7881 0.7615 0.2500; neighbours 1 Fe at 1.80 Å, 4 Rb at 2.92–3.02 Å
F ×8 at 0.0000 0.2362 0.9647; neighbours 1 Fe at 1.80 Å, 4 Rb at 2.94–3.03 Å
Volume 147.2 Å³ per formula unit, formation energy -480 kcal/mol

### FeSO4F
Space group C2/c (No. 15), 28 atoms in the conventional cell
Cell: a = 7.299 Å, b = 6.999 Å, c = 7.283 Å, β = 119.75 °
Fe ×4 at 0.2500 0.7500 0.0000; neighbours 2 F at 1.92 Å, 4 O at 1.98 Å
S ×4 at 0.0000 0.6375 0.2500; neighbours 4 O at 1.46 Å
O ×8 at 0.8386 0.5186 0.0804; neighbours 1 S at 1.47 Å, 1 Fe at 1.98 Å
O ×8 at 0.4014 0.2619 0.3375; neighbours 1 S at 1.46 Å, 1 Fe at 1.98 Å
F ×4 at 0.0000 0.1648 0.2500; neighbours 2 Fe at 1.92 Å
Volume 80.7 Å³ per formula unit, formation energy -290 kcal/mol

### FeSO4F
Space group P-1 (No. 2), 14 atoms in the conventional cell
Cell: a = 5.101 Å, b = 5.137 Å, c = 7.211 Å, α = 107.39 °, β = 109.66 °, γ = 95.23 °
Fe ×1 at 0.0000 0.0000 0.5000; neighbours 2 F at 1.92 Å, 4 O at 1.98 Å
Fe ×1 at 0.0000 0.0000 0.0000; neighbours 2 F at 1.92 Å, 4 O at 1.99 Å
S ×2 at 0.6648 0.3647 0.7375; neighbours 4 O at 1.46 Å
O ×2 at 0.3735 0.2437 0.5825; neighbours 1 S at 1.46 Å, 1 Fe at 1.98 Å
O ×2 at 0.8645 0.3318 0.6291; neighbours 1 S at 1.47 Å, 1 Fe at 1.99 Å
O ×2 at 0.6850 0.6625 0.8406; neighbours 1 S at 1.46 Å, 1 Fe at 1.99 Å
O ×2 at 0.7308 0.2279 0.8952; neighbours 1 S at 1.47 Å, 1 Fe at 1.99 Å
F ×2 at 0.8872 0.0600 0.2359; neighbours 2 Fe at 1.92 Å
Volume 82.9 Å³ per formula unit, formation energy -290 kcal/mol

---

Relaxed crystal structures (±0.03 eV/atom)

### Sr2Fe2Se2OF2
Space group I4/mmm (No. 139), 18 atoms in the conventional cell
Cell: a = 4.065 Å, c = 18.534 Å
Sr ×4 at 0.0000 0.0000 0.6746; neighbours 4 F at 2.47 Å, 4 Se at 3.21 Å, 1 O at 3.24 Å
Fe ×4 at 0.5000 0.0000 0.5000; neighbours 2 O at 2.03 Å, 4 Se at 2.71 Å
Se ×4 at 0.0000 0.0000 0.9031; neighbours 4 Fe at 2.71 Å, 4 Sr at 3.21 Å
O ×2 at 0.5000 0.5000 0.0000; neighbours 4 Fe at 2.03 Å, 2 Sr at 3.24 Å
F ×4 at 0.0000 0.5000 0.7500; neighbours 4 Sr at 2.47 Å
Volume 153.1 Å³ per formula unit, formation energy -2.365 eV/atom
Same arrangement of atoms: Sr2Fe2S2OF2, Ba2Fe2Se2OF2, Ba2Mn2Se2OF2

### SrFeO2F
Space group Fmmm (No. 69), 40 atoms in the conventional cell
Cell: a = 7.658 Å, b = 7.925 Å, c = 7.972 Å
Sr ×8 at 0.0000 0.7579 0.5000; neighbours 8 O at 2.51–3.13 Å, 4 F at 2.54–3.01 Å
Fe ×8 at 0.2500 0.0000 0.7500; neighbours 4 O at 1.95–1.98 Å, 2 F at 2.03 Å
O ×8 at 0.0000 0.0000 0.2972; neighbours 2 Fe at 1.95 Å, 4 Sr at 2.51–3.13 Å
O ×8 at 0.7500 0.7500 0.2500; neighbours 2 Fe at 1.98 Å, 4 Sr at 2.76 Å
F ×8 at 0.3030 0.0000 0.5000; neighbours 2 Fe at 2.03 Å, 4 Sr at 2.54–3.01 Å
Volume 60.5 Å³ per formula unit, formation energy -2.686 eV/atom

### Sr3Fe2O4F4
Space group I-4m2 (No. 119), 26 atoms in the conventional cell
Cell: a = 3.891 Å, c = 22.208 Å
Sr ×2 at 0.5000 0.5000 0.0000; neighbours 8 O at 2.74–2.81 Å, 4 F at 2.75 Å
Sr ×4 at 0.0000 0.0000 0.6729; neighbours 7 F at 2.59–3.26 Å, 4 O at 2.66–2.72 Å
Fe ×4 at 0.0000 0.0000 0.9090; neighbours 4 O at 1.95 Å, 2 F at 1.98–2.02 Å
O ×4 at 0.5000 0.0000 0.9086; neighbours 2 Fe at 1.95 Å, 4 Sr at 2.66–2.81 Å
O ×4 at 0.0000 0.5000 0.5870; neighbours 2 Fe at 1.95 Å, 4 Sr at 2.72–2.74 Å
F ×2 at 0.0000 0.0000 0.0000; neighbours 2 Fe at 2.02 Å, 4 Sr at 2.75 Å
F ×4 at 0.0000 0.0000 0.8199; neighbours 1 Fe at 1.98 Å, 5 Sr at 2.76–3.26 Å
F ×2 at 0.0000 0.5000 0.7500; neighbours 4 Sr at 2.59 Å
Volume 168.1 Å³ per formula unit, formation energy -2.969 eV/atom